Crystal structures of YSiNO2 (calculated, from a machine-learned potential, ±7 meV/atom)

a) P6_122, 63.9 Å³ per formula unit, energy above the lowest 0 meV/atom
   Y: 6 O at 2.23–2.65 Å, 2 N at 2.37–2.40 Å
   Si: 2 O at 1.63 Å, 2 N at 1.69 Å
   N: 2 Si at 1.69 Å, 2 Y at 2.37–2.40 Å
   O: 1 Si at 1.63 Å, 3 Y at 2.23–2.65 Å

b) Cmcm, 63.9 Å³ per formula unit, energy above the lowest 3 meV/atom
   Y: 6 O at 2.24–2.64 Å, 2 N at 2.38 Å
   Si: 2 O at 1.63–1.65 Å, 2 N at 1.69 Å
   N: 2 Si at 1.69 Å, 2 Y at 2.38 Å
   O: 1 Si at 1.63–1.65 Å, 3 Y at 2.24–2.64 Å

Crystal structures of YSn2O4 (±5 kJ/mol)

A) Cm, 120.4 Å³ per formula unit, relative energy 0.0 kJ/mol; a = 9.489 Å, b = 7.028 Å, c = 8.409 Å, β = 120.8 °
   Y: 5 to 7 O at 2.12–2.47 Å
   Sn: 3 to 6 O at 1.94–2.28 Å
   O: 1 to 3 Sn at 1.94–2.28 Å, 1 to 2 Y at 2.12–2.47 Å
B) P1, 98.2 Å³ per formula unit, relative energy 26.6 kJ/mol; a = 5.646 Å, b = 6.606 Å, c = 6.676 Å, α = 61.3 °, β = 67.4 °, γ = 89.9 °
   Y: 7 to 8 O at 2.22–3.07 Å
   Sn: 4 to 5 O at 2.01–2.76 Å, 0 to 1 Sn at 2.77 Å
   O: 2 to 3 Sn at 2.01–2.76 Å, 1 to 2 Y at 2.22–3.07 Å

Crystal structures of YSn3 (±7 meV/atom)

A) I4/mmm, 100.4 Å³ per formula unit, energy above the lowest 22 meV/atom; a = 4.427 Å, c = 10.252 Å
   Y (0.000, 0.000, 0.000): 12 Sn at 3.13–3.39 Å, 4 Y at 4.43 Å
   Sn (0.000, 0.000, 0.500): 4 Y at 3.13 Å, 8 Sn at 3.39 Å
   Sn (0.000, 0.500, 0.750): 8 Sn at 3.13–3.39 Å, 4 Y at 3.39 Å

B) Fm-3m, 106.8 Å³ per formula unit, energy above the lowest 304 meV/atom; a = 7.531 Å
   Y (0.000, 0.500, 0.500): 14 Sn at 3.26–3.77 Å
   Sn (0.000, 0.500, 0.000): 8 Sn at 3.26 Å, 6 Y at 3.77 Å
   Sn (0.250, 0.750, 0.750): 4 Sn at 3.26 Å, 4 Y at 3.26 Å

C) Amm2, 104.1 Å³ per formula unit, energy above the lowest 59 meV/atom; a = 4.354 Å, b = 4.375 Å, c = 21.859 Å
   Y (0.500, 0.000, 0.482): 12 Sn at 3.09–3.46 Å, 4 Y at 4.35–4.37 Å
   Y (0.000, 0.000, 0.209): 9 Sn at 3.14–3.27 Å, 4 Y at 4.35–4.37 Å
   Sn (0.500, 0.000, 0.098): 6 Sn at 3.09–3.45 Å, 4 Y at 3.26–3.35 Å
   Sn (0.500, 0.500, 0.236): 1 Sn at 2.91 Å, 4 Y at 3.14 Å
   Sn (0.500, 0.500, 0.369): 7 Sn at 2.91–3.18 Å, 2 Y at 3.29 Å
   Sn (0.000, 0.500, 0.476): 4 Y at 3.09 Å, 8 Sn at 3.18–3.45 Å
   Sn (0.000, 0.000, 0.358): 6 Sn at 3.10–3.37 Å, 3 Y at 3.26–3.46 Å
   Sn (0.000, 0.500, 0.098): 6 Sn at 3.09–3.45 Å, 4 Y at 3.27–3.35 Å

D) Pm-3m, 100.1 Å³ per formula unit, energy above the lowest 0 meV/atom; a = 4.644 Å
   Y (0.500, 0.500, 0.500): 12 Sn at 3.28 Å, 6 Y at 4.64 Å
   Sn (0.000, 0.000, 0.500): 4 Y at 3.28 Å, 8 Sn at 3.28 Å

Crystal structures of YSnW2O8

1) P1, 164.7 Å³ per formula unit, energy above the lowest 42 meV/atom; a = 5.032 Å, b = 6.171 Å, c = 6.363 Å, α = 63.8 °, β = 69.7 °, γ = 87.8 °
   Y: 6 O at 2.21–2.34 Å
   Sn: 6 O at 2.17–2.92 Å
   W: 6 O at 1.78–2.16 Å
   O: 1 to 2 W at 1.78–2.16 Å, 0 to 1 Y at 2.21–2.34 Å, 0 to 1 Sn at 2.17–2.92 Å

2) Pc, 151.8 Å³ per formula unit, energy above the lowest 0 meV/atom; a = 5.367 Å, b = 5.544 Å, c = 10.974 Å, β = 111.6 °
   Y: 8 O at 2.27–2.51 Å
   Sn: 6 O at 2.21–2.62 Å
   W: 6 O at 1.78–2.19 Å
   O: 1 to 2 W at 1.78–2.19 Å, 0 to 1 Sn at 2.21–2.62 Å, 1 Y at 2.27–2.51 Å